# Relaxed crystal structures (calculated, ±0.07 eV per atom)

CaZn2Si2
Space group I4/mmm (No. 139), 10 atoms in the conventional cell
Cell: a = 4.206 Å, c = 10.223 Å
Ca ×2 at 0.5000 0.5000 0.5000; neighbours 8 Si at 3.20 Å, 8 Zn at 3.31 Å, 4 Ca at 4.21 Å
Zn ×4 at 0.0000 0.5000 0.7500; neighbours 4 Si at 2.52 Å, 4 Zn at 2.97 Å, 4 Ca at 3.31 Å
Si ×4 at 0.0000 0.0000 0.6148; neighbours 1 Si at 2.35 Å, 4 Zn at 2.52 Å, 4 Ca at 3.20 Å
Volume 90.4 Å³ per formula unit, formation energy -1.36 eV per formula unit
Same arrangement of atoms: ErCu2Si2, EuAu2Si2, EuZn2Ge2, YbPd2Si2

NaSi5N7
Space group Pna2_1 (No. 33), 104 atoms in the conventional cell
Cell: a = 11.552 Å, b = 20.680 Å, c = 4.862 Å
Na ×4 at 0.2844 0.9922 0.4341; neighbours 5 N at 2.42–2.66 Å
Na ×4 at 0.6450 0.8099 0.4429; neighbours 7 N at 2.46–3.08 Å
Si ×4 at 0.1550 0.8498 0.7240; neighbours 4 N at 1.72–1.76 Å, 2 Si at 2.41–2.45 Å
Si ×4 at 0.6543 0.6508 0.2203; neighbours 4 N at 1.71–1.74 Å, 2 Si at 2.41–2.45 Å
Si ×4 at 0.3586 0.7780 0.9702; neighbours 4 N at 1.70–1.72 Å
Si ×4 at 0.9200 0.7997 0.4719; neighbours 4 N at 1.72–1.74 Å
Si ×4 at 0.5603 0.9695 0.4600; neighbours 4 N at 1.67–1.79 Å
Si ×4 at 0.0103 0.0427 0.4689; neighbours 4 N at 1.72 Å
Si ×4 at 0.1981 0.1396 0.4574; neighbours 4 N at 1.64–1.77 Å
Si ×4 at 0.1691 0.0627 0.9555; neighbours 4 N at 1.66–1.78 Å
Si ×4 at 0.4660 0.1101 0.4597; neighbours 4 N at 1.65–1.76 Å
Si ×4 at 0.3964 0.8506 0.4714; neighbours 4 N at 1.70–1.76 Å
N ×4 at 0.2518 0.8765 0.4686; neighbours 3 Si at 1.74 Å, 1 Na at 2.43 Å
N ×4 at 0.2151 0.8008 0.9722; neighbours 3 Si at 1.72 Å
N ×4 at 0.4834 0.0338 0.3072; neighbours 3 Si at 1.76 Å, 1 Na at 2.53 Å
N ×4 at 0.9060 0.1023 0.4749; neighbours 3 Si at 1.71–1.72 Å
N ×4 at 0.4327 0.8383 0.8064; neighbours 3 Si at 1.70–1.75 Å, 1 Na at 3.08 Å
N ×4 at 0.8734 0.7942 0.8067; neighbours 3 Si at 1.70–1.76 Å
N ×4 at 0.8409 0.8589 0.3063; neighbours 3 Si at 1.73–1.78 Å, 1 Na at 2.57 Å
N ×4 at 0.5659 0.6820 0.4731; neighbours 3 Si at 1.72 Å, 1 Na at 2.80 Å
N ×4 at 0.0495 0.0226 0.8018; neighbours 3 Si at 1.72–1.78 Å
N ×4 at 0.8683 0.9284 0.8036; neighbours 3 Si at 1.72–1.77 Å, 1 Na at 2.49 Å
N ×4 at 0.4941 0.8997 0.3076; neighbours 3 Si at 1.72–1.79 Å, 1 Na at 2.63 Å
N ×4 at 0.3380 0.1428 0.4062; neighbours 2 Si at 1.64 Å, 2 Na at 2.46–2.79 Å
N ×4 at 0.2969 0.0273 0.9089; neighbours 2 Si at 1.66 Å, 2 Na at 2.42–2.66 Å
N ×4 at 0.4003 0.7745 0.3098; neighbours 3 Si at 1.72–1.76 Å, 1 Na at 2.99 Å
Volume 145.2 Å³ per formula unit, formation energy -15.26 eV per formula unit

Rb18Mg6B29O58F
Space group C2/c (No. 15), 448 atoms in the conventional cell
Cell: a = 10.967 Å, b = 19.591 Å, c = 30.682 Å, β = 90.06 °
Rb ×8 at 0.1543 0.3345 0.7304
Rb ×8 at 0.3423 0.4887 0.7661
Rb ×8 at 0.3232 0.1813 0.7712
Rb ×8 at 0.0996 0.3731 0.6220
Rb ×8 at 0.4618 0.3480 0.5735
Rb ×8 at 0.0162 0.1933 0.5644
Rb ×8 at 0.3549 0.1770 0.9059
Rb ×8 at 0.8465 0.0259 0.8911
Rb ×8 at 0.4769 0.0234 0.5624
Mg ×8 at 0.8337 0.0392 0.6548
Mg ×8 at 0.2253 0.3447 0.8383
Mg ×8 at 0.1911 0.3396 0.4888
B ×8 at 0.3652 0.3884 0.6701
B ×8 at 0.3735 0.2585 0.6669
B ×8 at 0.4578 0.3278 0.8016
B ×8 at 0.2399 0.3424 0.9287
B ×8 at 0.0192 0.2420 0.8247
B ×8 at 0.1861 0.1878 0.6611
B ×8 at 0.3460 0.1821 0.6033
B ×4 at 0.5000 0.0016 0.7500
B ×8 at 0.5872 0.0445 0.6792
B ×8 at 0.0891 0.4678 0.8225
B ×8 at 0.8616 0.0485 0.5604
B ×8 at 0.7541 0.4231 0.5077
B ×8 at 0.3254 0.4583 0.5064
B ×8 at 0.0092 0.1222 0.6919
B ×8 at 0.9493 0.3654 0.5315
O ×8 at 0.5210 0.2676 0.8042
O ×8 at 0.2812 0.2172 0.6872
O ×8 at 0.0780 0.3011 0.8193
O ×8 at 0.0882 0.2394 0.6523
O ×8 at 0.6720 0.0793 0.6572
O ×8 at 0.5828 0.2275 0.8740
O ×8 at 0.3392 0.3311 0.7912
O ×8 at 0.9046 0.0669 0.5994
O ×8 at 0.2934 0.3151 0.8938
O ×8 at 0.9556 0.0618 0.6977
O ×8 at 0.2973 0.4445 0.6660
O ×8 at 0.4982 0.0077 0.6558
O ×8 at 0.5820 0.0441 0.7239
O ×8 at 0.1785 0.4396 0.8460
O ×8 at 0.3214 0.3269 0.6554
O ×8 at 0.0761 0.4577 0.7783
O ×8 at 0.5189 0.3897 0.8109
O ×8 at 0.3772 0.4813 0.5456
O ×8 at 0.3380 0.3927 0.4949
O ×8 at 0.0631 0.1818 0.8064
O ×8 at 0.2311 0.1648 0.6179
O ×8 at 0.8684 0.1280 0.8171
O ×8 at 0.8022 0.0945 0.5339
O ×8 at 0.8842 0.3286 0.5631
O ×8 at 0.1097 0.3447 0.4342
O ×8 at 0.0705 0.3601 0.5315
O ×8 at 0.8867 0.4090 0.5046
O ×8 at 0.6981 0.3837 0.5428
O ×8 at 0.2589 0.4962 0.9818
F ×4 at 0.2500 0.2500 0.5000
Volume 1648.1 Å³ per formula unit, formation energy -302.62 eV per formula unit

K2O
Space group P-62m (No. 189), 9 atoms in the conventional cell
Cell: a = 6.944 Å, c = 4.154 Å
K ×3 at 0.5889 0.5889 0.5000; neighbours 5 O at 2.85–2.95 Å
K ×3 at 0.7393 0.0000 0.0000; neighbours 4 O at 2.60–2.76 Å
O ×2 at 0.6667 0.3333 0.0000; neighbours 9 K at 2.60–2.95 Å
O ×1 at 0.0000 0.0000 0.5000; neighbours 9 K at 2.76–2.85 Å
Volume 57.8 Å³ per formula unit, formation energy -3.50 eV per formula unit

HoRh5Si3
Space group P6_3/m (No. 176), 54 atoms in the conventional cell
Cell: a = 15.417 Å, c = 3.833 Å
Ho ×6 at 0.9005 0.2936 0.7500; neighbours 6 Si at 3.02–3.05 Å, 12 Rh at 3.03–3.51 Å, 2 Ho at 3.83 Å
Si ×6 at 0.7609 0.3183 0.2500; neighbours 6 Rh at 2.38–2.50 Å, 2 Ho at 3.05 Å
Si ×6 at 0.1304 0.2495 0.7500; neighbours 7 Rh at 2.31–2.49 Å, 2 Ho at 3.05 Å
Si ×6 at 0.9384 0.5679 0.7500; neighbours 7 Rh at 2.34–2.48 Å, 2 Ho at 3.02 Å
Rh ×6 at 0.9248 0.4612 0.2500; neighbours 4 Si at 2.37–2.47 Å, 5 Rh at 2.73–2.83 Å, 3 Ho at 3.09–3.37 Å
Rh ×6 at 0.4134 0.2607 0.2500; neighbours 4 Si at 2.37–2.48 Å, 5 Rh at 2.73–2.85 Å, 3 Ho at 3.03–3.37 Å
Rh ×6 at 0.2238 0.5707 0.2500; neighbours 5 Si at 2.34–2.50 Å, 6 Rh at 2.76–2.85 Å, 2 Ho at 3.41–3.47 Å
Rh ×6 at 0.0280 0.8899 0.2500; neighbours 3 Si at 2.31–2.49 Å, 9 Rh at 2.69–3.38 Å, 1 Ho at 3.51 Å
Rh ×6 at 0.7738 0.0439 0.7500; neighbours 4 Si at 2.35–2.44 Å, 5 Rh at 2.69–2.87 Å, 3 Ho at 3.08–3.33 Å
Volume 131.5 Å³ per formula unit, formation energy -8.69 eV per formula unit
Same arrangement of atoms: DyRh5Si3, SmRh5Si3, TmRh5Si3, TbRh5Si3

MnZr3F6
Space group Cm (No. 8), 20 atoms in the conventional cell
Cell: a = 7.905 Å, b = 7.003 Å, c = 4.768 Å, β = 93.62 °
Zr ×2 at 0.3826 0.0000 0.4931; neighbours 5 F at 2.18 Å
Zr ×4 at 0.2002 0.2182 0.9561; neighbours 6 F at 2.22–2.45 Å
Mn ×2 at 0.0333 0.0000 0.4016; neighbours 5 F at 2.21–2.35 Å
F ×4 at 0.4667 0.7912 0.1924; neighbours 3 Zr at 2.18–2.33 Å, 1 Mn at 2.32 Å
F ×4 at 0.4205 0.2753 0.7032; neighbours 3 Zr at 2.18–2.45 Å, 1 Mn at 2.35 Å
F ×2 at 0.6334 0.0000 0.7124; neighbours 3 Zr at 2.18–2.33 Å
F ×2 at 0.7759 0.0000 0.1896; neighbours 1 Mn at 2.21 Å, 2 Zr at 2.33 Å
Volume 131.7 Å³ per formula unit, formation energy -26.67 eV per formula unit

Th3Zn
Space group I4/mmm (No. 139), 8 atoms in the conventional cell
Cell: a = 4.790 Å, c = 9.851 Å
Th ×4 at 0.5000 0.0000 0.7500; neighbours 14 Th at 3.39–4.93 Å, 4 Zn at 3.44 Å
Th ×2 at 0.0000 0.0000 0.5000; neighbours 4 Zn at 3.39 Å, 12 Th at 3.44–4.79 Å
Zn ×2 at 0.0000 0.0000 0.0000; neighbours 12 Th at 3.39–3.44 Å
Volume 113.0 Å³ per formula unit, formation energy 0.04 eV per formula unit
Same arrangement of atoms: Sm3Ti, Ce3Zn, Ac3Ti

Tl2Be2CoO6F8
Space group P2_1 (No. 4), 38 atoms in the conventional cell
Cell: a = 5.422 Å, b = 9.839 Å, c = 9.866 Å, β = 101.53 °
Be ×2 at 0.4216 0.5923 0.6179; neighbours 4 F at 1.53–1.56 Å
Be ×2 at 0.1493 0.4041 0.8961; neighbours 4 F at 1.53–1.58 Å
Tl ×2 at 0.5813 0.2709 0.7130; neighbours 3 O at 2.10–2.81 Å, 4 F at 2.11–2.19 Å
Tl ×2 at 0.9982 0.7239 0.8061; neighbours 4 F at 2.13–2.20 Å, 2 O at 2.21–2.26 Å
Co ×2 at 0.7969 0.5037 0.2690; neighbours 6 O at 1.75–1.89 Å
O ×2 at 0.0499 0.5912 0.2244; neighbours 1 Co at 1.75 Å, 1 Tl at 2.65 Å
O ×2 at 0.5216 0.4277 0.3088; neighbours 1 Co at 1.78 Å
O ×2 at 0.9671 0.8840 0.6392; neighbours 1 Co at 1.84 Å, 1 Tl at 2.26 Å
O ×2 at 0.4842 0.1034 0.8230; neighbours 1 Co at 1.89 Å, 1 Tl at 2.10 Å
O ×2 at 0.8663 0.6304 0.3952; neighbours 1 Co at 1.75 Å, 1 Tl at 2.81 Å
O ×2 at 0.7112 0.3818 0.1311; neighbours 1 Co at 1.80 Å, 1 Tl at 2.21 Å
F ×2 at 0.4201 0.6798 0.4883; neighbours 1 Be at 1.54 Å, 1 Tl at 2.18 Å
F ×2 at 0.1326 0.3029 0.0119; neighbours 1 Be at 1.53 Å, 1 Tl at 2.20 Å
F ×2 at 0.4840 0.4428 0.5848; neighbours 1 Be at 1.56 Å, 1 Tl at 2.11 Å
F ×2 at 0.0973 0.5519 0.9378; neighbours 1 Be at 1.55 Å, 1 Tl at 2.14 Å
F ×2 at 0.0631 0.8684 0.2335; neighbours 1 Be at 1.58 Å, 1 Tl at 2.12 Å
F ×2 at 0.3719 0.1440 0.2601; neighbours 1 Be at 1.56 Å, 1 Tl at 2.13 Å
F ×2 at 0.1645 0.6024 0.6598; neighbours 1 Be at 1.53 Å, 1 Tl at 2.20 Å
F ×2 at 0.4042 0.3944 0.8522; neighbours 1 Be at 1.53 Å, 1 Tl at 2.19 Å
Volume 257.9 Å³ per formula unit, formation energy -27.27 eV per formula unit

* * *

# Relaxed crystal structures (±0.05 eV/atom)

### Os2CdP
Space group F-43m (No. 216), 16 atoms in the conventional cell
Cell: a = 6.248 Å
Cd ×4 at 0.2500 0.7500 0.2500
P ×4 at 0.0000 0.0000 0.0000
Os ×4 at 0.2500 0.2500 0.2500
Os ×4 at 0.5000 0.5000 0.5000
Volume 61.0 Å³ per formula unit, formation energy 0.912 eV/atom
Same arrangement of atoms: Ti2FeSi, Li2AgTl, BaSr2Np, CrNi2Hg

---

### TiMoB2
Space group Amm2 (No. 38), 8 atoms in the conventional cell
Cell: a = 3.070 Å, b = 3.162 Å, c = 8.402 Å
Ti ×2 at 0.5000 0.0000 0.1472
B ×2 at 0.0000 0.5000 0.0593
B ×2 at 0.5000 0.0000 0.4400
Mo ×2 at 0.0000 0.5000 0.3537
Volume 40.8 Å³ per formula unit, formation energy -0.811 eV/atom